## Crystal structures (calculated, ±3 kJ/mol per atom)

Na6Al4Ti4Si5S7O48
Space group P1 (No. 1), 222 atoms in the conventional cell
Cell: a = 8.475 Å, b = 14.681 Å, c = 21.640 Å, α = 90.56 °, β = 90.07 °, γ = 90.14 °
Na: neighbours 6 to 9 O at 2.23–3.03 Å
Ti: neighbours 6 O at 1.75–2.28 Å
Al: neighbours 5 to 6 O at 1.71–2.15 Å
Si: neighbours 4 O at 1.56–1.69 Å
S: neighbours 4 O at 1.43–1.51 Å
O: neighbours 0 to 1 S at 1.43–1.51 Å, 0 to 1 Al at 1.71–2.15 Å, 0 to 2 Na at 2.23–3.03 Å, 0 to 1 Ti at 1.75–2.28 Å, 0 to 1 Si at 1.56–1.69 Å
Volume 897.5 Å³ per formula unit, formation energy -17829 kJ/mol

---

Na14Al4Ti4Si9S3O48
Space group P1 (No. 1), 246 atoms in the conventional cell
Cell: a = 8.735 Å, b = 15.165 Å, c = 21.317 Å, α = 90.43 °, β = 90.09 °, γ = 90.02 °
Na: neighbours 6 to 9 O at 2.29–3.04 Å
Ti: neighbours 6 O at 1.78–2.29 Å
Al: neighbours 5 to 6 O at 1.75–2.23 Å
Si: neighbours 4 O at 1.59–1.68 Å
S: neighbours 4 O at 1.44–1.51 Å
O: neighbours 0 to 1 Si at 1.59–1.68 Å, 0 to 1 Al at 1.75–2.23 Å, 0 to 3 Na at 2.29–3.04 Å, 0 to 1 S at 1.44–1.51 Å, 0 to 1 Ti at 1.78–2.29 Å
Volume 941.3 Å³ per formula unit, formation energy -21764 kJ/mol

---

Na6Y2Al2Si3S3O24
Space group P1 (No. 1), 120 atoms in the conventional cell
Cell: a = 8.695 Å, b = 8.904 Å, c = 22.453 Å, α = 87.19 °, β = 85.74 °, γ = 61.31 °
Na: neighbours 5 to 9 O at 2.19–3.05 Å
Y: neighbours 6 to 7 O at 2.09–2.64 Å
Al: neighbours 4 to 6 O at 1.72–2.27 Å
Si: neighbours 4 O at 1.60–1.68 Å
S: neighbours 4 O at 1.43–1.51 Å
O: neighbours 0 to 1 Si at 1.60–1.68 Å, 0 to 1 Al at 1.72–2.27 Å, 0 to 3 Na at 2.19–3.05 Å, 0 to 1 S at 1.43–1.51 Å, 0 to 2 Y at 2.09–2.64 Å
Volume 506.8 Å³ per formula unit, formation energy -10258 kJ/mol

---

Na2Y4Al4SiS11O48
Space group P1 (No. 1), 210 atoms in the conventional cell
Cell: a = 8.332 Å, b = 14.222 Å, c = 22.682 Å, α = 90.42 °, β = 90.02 °, γ = 90.47 °
Na: neighbours 6 to 7 O at 2.11–3.01 Å
Y: neighbours 6 to 8 O at 2.02–3.18 Å, 0 to 1 Si at 2.85 Å
Al: neighbours 6 O at 1.71–1.99 Å
Si: neighbours 4 O at 1.58–1.67 Å, 0 to 1 Y at 2.85 Å
S: neighbours 4 O at 1.44–1.50 Å
O: neighbours 0 to 1 S at 1.44–1.50 Å, 0 to 1 Al at 1.71–1.99 Å, 0 to 1 Na at 2.11–3.01 Å, 0 to 2 Y at 2.02–3.18 Å, 0 to 1 Si at 1.58–1.67 Å
Volume 895.8 Å³ per formula unit, formation energy -15844 kJ/mol

---

Na10Y4Al4Si5S7O48
Space group P1 (No. 1), 234 atoms in the conventional cell
Cell: a = 8.988 Å, b = 14.862 Å, c = 22.090 Å, α = 88.73 °, β = 89.40 °, γ = 89.80 °
Na: neighbours 5 to 8 O at 2.17–3.03 Å, 0 to 1 Si at 2.62 Å
Y: neighbours 6 to 8 O at 2.05–2.91 Å
Al: neighbours 4 to 6 O at 1.71–2.21 Å
Si: neighbours 4 O at 1.59–1.67 Å, 0 to 1 Na at 2.62 Å
S: neighbours 4 O at 1.43–1.51 Å
O: neighbours 0 to 1 S at 1.43–1.51 Å, 0 to 2 Y at 2.05–2.91 Å, 0 to 3 Na at 2.17–3.03 Å, 0 to 1 Al at 1.71–2.21 Å, 0 to 1 Si at 1.59–1.67 Å
Volume 983.3 Å³ per formula unit, formation energy -19566 kJ/mol

---

Na3ZnAlSiS2O12
Space group Cc (No. 9), 240 atoms in the conventional cell
Cell: a = 15.397 Å, b = 8.654 Å, c = 21.401 Å, β = 90.99 °
Na ×4 at 0.4972 0.8849 0.2176; neighbours 8 O at 2.28–3.02 Å
Na ×4 at 0.3173 0.3088 0.2200; neighbours 7 O at 2.34–2.97 Å
Na ×4 at 0.1678 0.7640 0.6079; neighbours 7 O at 2.34–2.99 Å
Na ×4 at 0.4697 0.8048 0.5946; neighbours 7 O at 2.24–2.77 Å
Na ×4 at 0.3463 0.3884 0.9268; neighbours 8 O at 2.32–3.03 Å
Na ×4 at 0.0316 0.3212 0.9089; neighbours 7 O at 2.35–2.62 Å
Na ×4 at 0.0005 0.9812 0.5013; neighbours 6 O at 2.31–2.76 Å
Na ×4 at 0.1508 0.5330 0.8248; neighbours 7 O at 2.25–2.90 Å
Na ×4 at 0.3093 0.9607 0.1671; neighbours 7 O at 2.24–2.89 Å
Al ×4 at 0.4820 0.4924 0.6548; neighbours 6 O at 1.79–2.12 Å
Al ×4 at 0.1853 0.5899 0.9803; neighbours 4 O at 1.73–1.81 Å
Al ×4 at 0.3644 0.9956 0.3222; neighbours 5 O at 1.75–1.95 Å
Zn ×4 at 0.0267 0.0116 0.3537; neighbours 5 O at 1.91–2.25 Å
Zn ×4 at 0.1723 0.4212 0.6829; neighbours 4 O at 1.86–2.16 Å
Zn ×4 at 0.3339 0.0649 0.0199; neighbours 5 O at 1.91–2.25 Å
Si ×4 at 0.4969 0.2180 0.2518; neighbours 4 O at 1.60–1.67 Å
Si ×4 at 0.3100 0.5869 0.5828; neighbours 4 O at 1.61–1.65 Å
Si ×4 at 0.4960 0.1585 0.9307; neighbours 4 O at 1.60–1.66 Å
S ×4 at 0.3560 0.6526 0.2646; neighbours 4 O at 1.44–1.49 Å
S ×4 at 0.1427 0.1397 0.2440; neighbours 4 O at 1.46–1.48 Å
S ×4 at 0.1595 0.1427 0.5830; neighbours 4 O at 1.45–1.47 Å
S ×4 at 0.4956 0.1578 0.5805; neighbours 4 O at 1.45–1.51 Å
S ×4 at 0.3313 0.7434 0.9182; neighbours 4 O at 1.44–1.51 Å
S ×4 at 0.2086 0.1614 0.8995; neighbours 4 O at 1.46–1.48 Å
O ×4 at 0.0113 0.8146 0.3148; neighbours 1 Si at 1.60 Å, 1 Zn at 1.91 Å, 1 Na at 2.35 Å
O ×4 at 0.3954 0.5993 0.3224; neighbours 1 S at 1.44 Å, 1 Zn at 2.25 Å, 1 Na at 2.37 Å
O ×4 at 0.1136 0.1411 0.3088; neighbours 1 S at 1.46 Å, 1 Zn at 2.00 Å, 1 Na at 2.90 Å
O ×4 at 0.4666 0.6763 0.6916; neighbours 1 Si at 1.64 Å, 1 Al at 1.79 Å, 2 Na at 2.36–2.39 Å
O ×4 at 0.0871 0.9625 0.7051; neighbours 1 S at 1.48 Å, 1 Al at 1.95 Å, 1 Na at 2.99 Å
O ×4 at 0.4118 0.3804 0.7109; neighbours 1 S at 1.48 Å, 1 Al at 1.90 Å, 1 Na at 2.65 Å
O ×4 at 0.1946 0.2149 0.6397; neighbours 1 S at 1.46 Å, 1 Zn at 2.04 Å, 1 Na at 2.40 Å
O ×4 at 0.0566 0.5345 0.5989; neighbours 1 S at 1.47 Å, 3 Na at 2.40–2.80 Å
O ×4 at 0.2486 0.5486 0.6407; neighbours 1 Si at 1.61 Å, 1 Zn at 1.86 Å, 2 Na at 2.34 Å
O ×4 at 0.1588 0.7471 0.0306; neighbours 1 S at 1.47 Å, 1 Al at 1.79 Å
O ×4 at 0.2597 0.4723 0.0183; neighbours 1 Si at 1.65 Å, 1 Al at 1.73 Å, 1 Na at 2.50 Å
O ×4 at 0.0109 0.2867 0.0179; neighbours 1 S at 1.45 Å, 2 Na at 2.35–2.38 Å
O ×4 at 0.3206 0.8576 0.9664; neighbours 1 S at 1.44 Å, 1 Zn at 2.14 Å
O ×4 at 0.2628 0.1779 0.9560; neighbours 1 S at 1.46 Å, 1 Zn at 1.99 Å, 1 Na at 2.32 Å
O ×4 at 0.4454 0.1337 0.9943; neighbours 1 Si at 1.60 Å, 1 Zn at 1.91 Å, 2 Na at 2.24–3.03 Å
O ×4 at 0.3385 0.1899 0.3554; neighbours 1 S at 1.47 Å, 1 Al at 1.87 Å
O ×4 at 0.4487 0.9308 0.3713; neighbours 1 Si at 1.65 Å, 1 Al at 1.75 Å, 1 Na at 2.62 Å
O ×4 at 0.2565 0.9317 0.3534; neighbours 1 S at 1.48 Å, 1 Al at 1.88 Å
O ×4 at 0.4042 0.3599 0.4299; neighbours 1 S at 1.45 Å, 3 Na at 2.35–2.56 Å
O ×4 at 0.0029 0.1570 0.4200; neighbours 1 Si at 1.62 Å, 1 Zn at 1.94 Å, 2 Na at 2.31–2.45 Å
O ×4 at 0.1266 0.9144 0.4151; neighbours 1 S at 1.47 Å, 1 Zn at 2.17 Å, 2 Na at 2.51–2.76 Å
O ×4 at 0.0683 0.0950 0.5906; neighbours 1 S at 1.47 Å, 1 Al at 2.12 Å, 2 Na at 2.37 Å
O ×4 at 0.0160 0.7887 0.6250; neighbours 1 S at 1.51 Å, 1 Al at 1.95 Å, 2 Na at 2.38–2.51 Å
O ×4 at 0.4068 0.5132 0.5897; neighbours 1 Si at 1.63 Å, 1 Al at 1.80 Å, 2 Na at 2.42–2.70 Å
O ×4 at 0.0785 0.3945 0.7361; neighbours 1 Si at 1.63 Å, 1 Zn at 1.87 Å, 2 Na at 2.31–2.49 Å
O ×4 at 0.1371 0.6999 0.7215; neighbours 1 S at 1.47 Å, 4 Na at 2.28–2.78 Å
O ×4 at 0.2707 0.4185 0.7562; neighbours 1 S at 1.46 Å, 1 Zn at 2.16 Å, 2 Na at 2.58 Å
O ×4 at 0.2498 0.6469 0.9141; neighbours 1 S at 1.51 Å, 1 Al at 1.81 Å, 2 Na at 2.62–2.70 Å
O ×4 at 0.1929 0.3168 0.8754; neighbours 1 S at 1.46 Å, 3 Na at 2.25–2.66 Å
O ×4 at 0.0906 0.5663 0.9367; neighbours 1 Si at 1.66 Å, 1 Al at 1.73 Å, 2 Na at 2.38–2.60 Å
O ×4 at 0.2119 0.9918 0.0685; neighbours 1 S at 1.45 Å, 1 Zn at 2.25 Å, 2 Na at 2.38–2.58 Å
O ×4 at 0.3183 0.2254 0.0855; neighbours 1 Si at 1.63 Å, 1 Zn at 1.99 Å, 4 Na at 2.35–2.97 Å
O ×4 at 0.4062 0.8956 0.0913; neighbours 1 S at 1.47 Å, 3 Na at 2.29–3.02 Å
O ×4 at 0.4144 0.0934 0.2577; neighbours 1 Si at 1.67 Å, 1 Al at 1.80 Å, 3 Na at 2.38–2.75 Å
O ×4 at 0.3498 0.8245 0.2634; neighbours 1 S at 1.49 Å, 1 Al at 1.95 Å, 2 Na at 2.44–2.54 Å
O ×4 at 0.2326 0.0883 0.2387; neighbours 1 S at 1.46 Å, 2 Na at 2.24–2.35 Å
Volume 237.6 Å³ per formula unit, formation energy -4348 kJ/mol

---

Na14Zn4Al4Si5S7O48
Space group P1 (No. 1), 246 atoms in the conventional cell
Cell: a = 8.724 Å, b = 15.407 Å, c = 21.266 Å, α = 89.78 °, β = 88.99 °, γ = 89.31 °
Na: neighbours 6 to 9 O at 2.18–3.04 Å
Al: neighbours 4 to 6 O at 1.71–2.25 Å
Zn: neighbours 4 to 5 O at 1.85–2.30 Å
Si: neighbours 4 O at 1.59–1.66 Å
S: neighbours 4 O at 1.43–1.51 Å
O: neighbours 0 to 1 Si at 1.59–1.66 Å, 0 to 1 Zn at 1.85–2.30 Å, 0 to 4 Na at 2.18–3.04 Å, 0 to 1 S at 1.43–1.51 Å, 0 to 1 Al at 1.71–2.25 Å
Volume 952.6 Å³ per formula unit, formation energy -18388 kJ/mol

---

Na10Zn4Al4Si3S9O48
Space group P1 (No. 1), 234 atoms in the conventional cell
Cell: a = 8.609 Å, b = 14.996 Å, c = 22.102 Å, α = 95.61 °, β = 92.08 °, γ = 91.23 °
Na: neighbours 5 to 9 O at 2.13–3.05 Å, 0 to 1 S at 2.66 Å
Al: neighbours 4 to 6 O at 1.71–2.24 Å
Zn: neighbours 4 to 6 O at 1.82–2.26 Å
Si: neighbours 4 O at 1.58–1.67 Å
S: neighbours 4 O at 1.42–1.52 Å, 0 to 1 Na at 2.66 Å
O: neighbours 0 to 1 S at 1.42–1.52 Å, 0 to 3 Na at 2.13–3.05 Å, 0 to 1 Zn at 1.82–2.26 Å, 0 to 1 Si at 1.58–1.67 Å, 0 to 1 Al at 1.71–2.24 Å
Volume 945.7 Å³ per formula unit, formation energy -16427 kJ/mol